Crystal structures (calculated, from a machine-learned potential, ±3 kJ/mol per atom)

### Li2FePO5
Space group Pmc2_1 (No. 26), 36 atoms in the conventional cell
Cell: a = 8.969 Å, b = 4.395 Å, c = 9.048 Å
Li ×2 at 0.0000 0.0911 0.9970; neighbours 5 O at 1.88–2.10 Å
Li ×4 at 0.2522 0.4939 0.9996; neighbours 6 O at 2.07–2.40 Å
Li ×2 at 0.5000 0.5173 0.7357; neighbours 5 O at 2.09–2.16 Å
Fe ×2 at 0.0000 0.4643 0.7142; neighbours 5 O at 1.77–2.06 Å
Fe ×2 at 0.5000 0.9351 0.0036; neighbours 5 O at 1.78–2.01 Å
P ×4 at 0.2494 0.0011 0.7524; neighbours 4 O at 1.53 Å
O ×2 at 0.0000 0.3305 0.5294; neighbours 1 Fe at 1.77 Å, 3 Li at 1.88–2.40 Å
O ×4 at 0.1498 0.2207 0.8404; neighbours 1 P at 1.54 Å, 2 Li at 2.03–2.09 Å, 1 Fe at 2.06 Å
O ×4 at 0.1549 0.7823 0.6599; neighbours 1 P at 1.53 Å, 1 Fe at 2.03 Å, 2 Li at 2.08–2.10 Å
O ×4 at 0.3461 0.8047 0.8543; neighbours 1 P at 1.53 Å, 1 Fe at 2.01 Å, 2 Li at 2.07–2.16 Å
O ×4 at 0.3475 0.2004 0.6531; neighbours 1 P at 1.53 Å, 1 Fe at 2.01 Å, 2 Li at 2.09–2.11 Å
O ×2 at 0.5000 0.6611 0.5118; neighbours 1 Fe at 1.78 Å, 3 Li at 2.12–2.33 Å
Volume 89.2 Å³ per formula unit, formation energy -2028 kJ/mol

### SrCeEuNbO6
Space group P-4n2 (No. 118), 20 atoms in the conventional cell
Cell: a = 5.858 Å, c = 8.597 Å
Sr ×2 at 0.5000 0.0000 0.2500; neighbours 8 O at 2.61–2.93 Å
Ce ×2 at 0.0000 0.0000 0.0000; neighbours 6 O at 2.30–2.33 Å
Eu ×2 at 0.0000 0.5000 0.2500; neighbours 8 O at 2.61–2.93 Å
Nb ×2 at 0.0000 0.0000 0.5000; neighbours 6 O at 1.98 Å
O ×4 at 0.0000 0.0000 0.2678; neighbours 1 Nb at 2.00 Å, 1 Ce at 2.30 Å, 2 Sr at 2.93 Å, 2 Eu at 2.93 Å
O ×8 at 0.3449 0.1987 0.0002; neighbours 1 Nb at 1.98 Å, 1 Ce at 2.33 Å, 1 Sr at 2.61 Å, 1 Eu at 2.61 Å
Volume 147.5 Å³ per formula unit, formation energy -3176 kJ/mol

### Fe2TiO4
Space group Cmc2_1 (No. 36), 28 atoms in the conventional cell
Cell: a = 2.916 Å, b = 9.603 Å, c = 9.863 Å
Ti ×4 at 0.0000 0.3737 0.5736; neighbours 6 O at 1.88–2.03 Å
Fe ×4 at 0.0000 0.1271 0.7572; neighbours 6 O at 2.12–2.29 Å
Fe ×4 at 0.0000 0.3707 0.9216; neighbours 6 O at 2.01–2.16 Å
O ×4 at 0.5000 0.2160 0.8876; neighbours 1 Ti at 2.03 Å, 4 Fe at 2.11–2.12 Å
O ×4 at 0.0000 0.2628 0.1139; neighbours 2 Ti at 2.00 Å, 3 Fe at 2.16–2.29 Å
O ×4 at 0.5000 0.4921 0.5050; neighbours 2 Ti at 1.97 Å, 2 Fe at 2.13 Å
O ×4 at 0.5000 0.0328 0.2411; neighbours 1 Ti at 1.88 Å, 3 Fe at 2.01–2.12 Å
Volume 69.0 Å³ per formula unit, formation energy -1470 kJ/mol

### U
Space group Pnma (No. 62), 8 atoms in the conventional cell
Cell: a = 6.835 Å, b = 4.822 Å, c = 4.993 Å
U ×4 at 0.6880 0.7500 0.6608; neighbours 20 U at 2.66–4.89 Å
U ×4 at 0.9708 0.7500 0.2815; neighbours 20 U at 2.66–4.82 Å
Volume 20.6 Å³ per formula unit, formation energy 2 kJ/mol